# Crystal structures (calculated, ±0.07 eV per atom)

TbAuAs2
Space group Cmce (No. 64), 32 atoms in the conventional cell
Cell: a = 5.625 Å, b = 5.653 Å, c = 19.967 Å
Tb ×8 at 0.0000 0.2609 0.8837; neighbours 8 As at 2.91–3.09 Å, 4 Au at 3.33 Å, 4 Tb at 3.99 Å
As ×8 at 0.5000 0.2599 0.8459; neighbours 4 Au at 2.76 Å, 4 Tb at 2.91–2.93 Å
As ×8 at 0.2695 0.5000 0.0000; neighbours 3 As at 2.59–2.83 Å, 4 Tb at 3.04–3.09 Å
Au ×8 at 0.2500 0.5124 0.7500; neighbours 4 As at 2.76 Å, 4 Au at 2.81 Å, 4 Tb at 3.33 Å
Volume 79.4 Å³ per formula unit, formation energy -3.40 eV per formula unit

---

MgNdS3
Space group C2/m (No. 12), 20 atoms in the conventional cell
Cell: a = 7.883 Å, b = 11.331 Å, c = 6.717 Å, β = 117.45 °
Nd ×4 at 0.2160 0.0000 0.7574; neighbours 6 S at 2.73–2.98 Å
Mg ×4 at 0.5000 0.1606 0.5000; neighbours 6 S at 2.49–2.98 Å
S ×8 at 0.4186 0.3465 0.6472; neighbours 2 Mg at 2.53–2.98 Å, 2 Nd at 2.73–2.98 Å
S ×4 at 0.4243 0.0000 0.2180; neighbours 2 Mg at 2.49 Å, 2 Nd at 2.75 Å
Volume 133.1 Å³ per formula unit, formation energy -7.15 eV per formula unit

---

Gd2O3
Space group Ia-3 (No. 206), 80 atoms in the conventional cell
Cell: a = 10.755 Å
Gd ×8 at 0.5000 0.0000 0.5000; neighbours 6 O at 2.32 Å
Gd ×24 at 0.7500 0.2193 0.0000; neighbours 6 O at 2.28–2.37 Å
O ×48 at 0.9005 0.6406 0.8708; neighbours 4 Gd at 2.28–2.37 Å
Volume 77.8 Å³ per formula unit, formation energy -19.06 eV per formula unit
Same arrangement of atoms: Ba3N2, La2O3, Cu2O3, Al2O3

---

CaMnSi2O6
Space group Pbca (No. 61), 80 atoms in the conventional cell
Cell: a = 5.438 Å, b = 18.873 Å, c = 9.669 Å
Ca ×8 at 0.1062 0.1226 0.1467; neighbours 6 O at 2.26–2.40 Å
Mn ×8 at 0.8928 0.6285 0.9916; neighbours 5 O at 2.01–2.70 Å
Si ×8 at 0.0567 0.7254 0.6670; neighbours 4 O at 1.60–1.66 Å
Si ×8 at 0.2540 0.0243 0.8328; neighbours 4 O at 1.60–1.66 Å
O ×8 at 0.4199 0.1873 0.5199; neighbours 1 Si at 1.60 Å, 1 Mn at 2.03 Å, 1 Ca at 2.26 Å
O ×8 at 0.8068 0.4328 0.0280; neighbours 1 Si at 1.60 Å, 1 Mn at 2.01 Å, 1 Ca at 2.27 Å
O ×8 at 0.2536 0.5612 0.3468; neighbours 1 Si at 1.62 Å, 1 Mn at 2.15 Å, 2 Ca at 2.28–2.38 Å
O ×8 at 0.4772 0.4538 0.2244; neighbours 2 Si at 1.66 Å
O ×8 at 0.4536 0.3108 0.6596; neighbours 1 Si at 1.61 Å, 1 Mn at 2.16 Å, 2 Ca at 2.27–2.40 Å
O ×8 at 0.6876 0.1991 0.7535; neighbours 2 Si at 1.65–1.66 Å, 1 Mn at 2.70 Å
Volume 124.1 Å³ per formula unit, formation energy -30.57 eV per formula unit

---

CaMg14Cu
Space group P-6m2 (No. 187), 16 atoms in the conventional cell
Cell: a = 6.419 Å, c = 10.242 Å
Ca ×1 at 0.0000 0.0000 0.0000; neighbours 12 Mg at 3.21–3.29 Å
Mg ×3 at 0.0113 0.5057 0.0000; neighbours 10 Mg at 3.10–3.32 Å, 2 Ca at 3.21 Å
Mg ×3 at 0.9910 0.4955 0.5000; neighbours 10 Mg at 3.04–3.30 Å, 2 Cu at 3.21 Å
Mg ×6 at 0.1632 0.8368 0.2681; neighbours 1 Cu at 2.99 Å, 10 Mg at 3.04–3.31 Å, 1 Ca at 3.29 Å
Mg ×2 at 0.6667 0.3333 0.2414; neighbours 12 Mg at 3.13–3.22 Å
Cu ×1 at 0.0000 0.0000 0.5000; neighbours 12 Mg at 2.99–3.21 Å
Volume 365.5 Å³ per formula unit, formation energy 0.61 eV per formula unit
Same arrangement of atoms: RbMg14Al, Mg14GaBi, Mg14VFe, NaMg14V

---

U11Ni16
Space group R-3 (No. 148), 162 atoms in the conventional cell
Cell: a = 11.693 Å, c = 20.628 Å
U ×18 at 0.2153 0.9503 0.3745; neighbours 10 U at 2.77–4.81 Å, 11 Ni at 2.82–3.07 Å
U ×6 at 0.0000 0.0000 0.5737; neighbours 12 Ni at 2.88–3.02 Å, 8 U at 3.04–4.84 Å
U ×18 at 0.5497 0.6307 0.5031; neighbours 13 U at 2.68–4.86 Å, 11 Ni at 2.68–3.48 Å
U ×18 at 0.1655 0.7546 0.6915; neighbours 9 Ni at 2.74–3.27 Å, 15 U at 2.77–4.84 Å
U ×6 at 0.0000 0.0000 0.8082; neighbours 10 Ni at 2.63–2.92 Å, 19 U at 2.82–4.84 Å
Ni ×18 at 0.4464 0.1606 0.4408; neighbours 4 Ni at 2.45–2.64 Å, 8 U at 2.68–3.27 Å
Ni ×18 at 0.1900 0.9622 0.2353; neighbours 5 Ni at 2.49–2.64 Å, 7 U at 2.63–3.06 Å
Ni ×18 at 0.2631 0.2142 0.4016; neighbours 5 Ni at 2.48–2.64 Å, 7 U at 2.75–3.07 Å
Ni ×18 at 0.8842 0.0246 0.2995; neighbours 5 Ni at 2.48–2.63 Å, 7 U at 2.69–3.07 Å
Ni ×18 at 0.0869 0.8460 0.4987; neighbours 6 Ni at 2.45–2.49 Å, 6 U at 2.89–3.01 Å
Ni ×6 at 0.0000 0.0000 0.9390; neighbours 4 Ni at 2.52–2.54 Å, 10 U at 2.70–3.48 Å
Volume 407.1 Å³ per formula unit, formation energy -8.23 eV per formula unit

---

MgCuTeO4
Space group P1 (No. 1), 7 atoms in the conventional cell
Cell: a = 3.100 Å, b = 5.661 Å, c = 5.967 Å, α = 109.39 °, β = 90.73 °, γ = 91.02 °
Mg ×1 at 0.5562 0.5358 0.5094; neighbours 6 O at 1.96–2.30 Å
Cu ×1 at 0.0029 0.4484 0.0069; neighbours 4 O at 1.93–2.07 Å
Te ×1 at 0.3736 0.0302 0.4881; neighbours 3 O at 1.92–1.95 Å
O ×1 at 0.0266 0.2626 0.3980; neighbours 1 Te at 1.92 Å, 2 Mg at 2.09–2.17 Å
O ×1 at 0.5122 0.5836 0.1991; neighbours 2 Cu at 1.93 Å, 1 Mg at 1.96 Å
O ×1 at 0.0564 0.8222 0.6299; neighbours 1 Te at 1.93 Å, 2 Mg at 2.16–2.21 Å
O ×1 at 0.4864 0.3196 0.7725; neighbours 1 Te at 1.95 Å, 2 Cu at 2.04–2.07 Å, 1 Mg at 2.30 Å
Volume 98.7 Å³ per formula unit, formation energy -9.17 eV per formula unit

---

CdGdTiSbO7
Space group Imma (No. 74), 44 atoms in the conventional cell
Cell: a = 7.116 Å, b = 7.336 Å, c = 10.141 Å
Gd ×4 at 0.5000 0.5000 0.5000; neighbours 8 O at 2.24–2.56 Å
Ti ×4 at 0.2500 0.2500 0.2500; neighbours 6 O at 1.93–1.95 Å
Cd ×4 at 0.2500 0.2500 0.7500; neighbours 8 O at 2.17–2.61 Å
Sb ×4 at 0.0000 0.0000 0.5000; neighbours 6 O at 1.95–1.99 Å
O ×4 at 0.5000 0.7500 0.6757; neighbours 2 Ti at 1.93 Å, 2 Gd at 2.56 Å
O ×4 at 0.0000 0.2500 0.5774; neighbours 2 Sb at 1.99 Å, 2 Cd at 2.50 Å
O ×16 at 0.7035 0.5558 0.8777; neighbours 1 Sb at 1.95 Å, 1 Ti at 1.95 Å, 1 Gd at 2.48 Å, 1 Cd at 2.61 Å
O ×4 at 0.5000 0.7500 0.3730; neighbours 2 Cd at 2.17 Å, 2 Gd at 2.24 Å
Volume 132.3 Å³ per formula unit, formation energy -29.23 eV per formula unit